Relaxed crystal structures (calculated, ±1.2 kcal/mol per atom)

### Gd4Au2O9
Space group Pbcn (No. 60), 60 atoms in the conventional cell
Cell: a = 11.718 Å, b = 5.921 Å, c = 11.705 Å
Gd ×8 at 0.0105 0.7413 0.9094; neighbours 7 O at 2.28–2.48 Å
Gd ×8 at 0.6585 0.8009 0.7635; neighbours 7 O at 2.28–2.52 Å
Au ×8 at 0.2715 0.5817 0.9895; neighbours 4 O at 1.97–2.03 Å
O ×8 at 0.6625 0.4370 0.8503; neighbours 1 Au at 2.03 Å, 3 Gd at 2.38–2.47 Å
O ×8 at 0.8033 0.6284 0.6593; neighbours 1 Au at 1.97 Å, 3 Gd at 2.33–2.42 Å
O ×8 at 0.3858 0.9357 0.5544; neighbours 1 Au at 2.00 Å, 3 Gd at 2.33–2.36 Å
O ×8 at 0.5758 0.6144 0.5887; neighbours 1 Au at 2.02 Å, 3 Gd at 2.34–2.52 Å
O ×4 at 0.5000 0.9782 0.2500; neighbours 4 Gd at 2.28 Å
Volume 203.0 Å³ per formula unit, formation energy -924 kcal/mol

---

### GdAu2Si2
Space group I4/mmm (No. 139), 10 atoms in the conventional cell
Cell: a = 4.229 Å, c = 10.116 Å
Gd ×2 at 0.5000 0.5000 0.5000; neighbours 8 Si at 3.20 Å, 8 Au at 3.30 Å, 4 Gd at 4.23 Å
Si ×4 at 0.0000 0.0000 0.6132; neighbours 1 Si at 2.29 Å, 4 Au at 2.53 Å, 4 Gd at 3.20 Å
Au ×4 at 0.5000 0.0000 0.7500; neighbours 4 Si at 2.53 Å, 4 Au at 2.99 Å, 4 Gd at 3.30 Å
Volume 90.5 Å³ per formula unit, formation energy -66 kcal/mol
Same arrangement of atoms: EuAg2Ge2, LaAg2Ge2, NdZn2Ga2, NpPd2Ge2

---

### GdAuSn
Space group F-43m (No. 216), 12 atoms in the conventional cell
Cell: a = 6.669 Å
Gd ×4 at 0.2500 0.7500 0.2500; neighbours 4 Au at 2.89 Å, 6 Sn at 3.33 Å, 12 Gd at 4.72 Å
Sn ×4 at 0.2500 0.7500 0.7500; neighbours 4 Au at 2.89 Å, 6 Gd at 3.33 Å
Au ×4 at 0.5000 0.5000 0.5000; neighbours 4 Gd at 2.89 Å, 4 Sn at 2.89 Å
Volume 74.2 Å³ per formula unit, formation energy -63 kcal/mol
Same arrangement of atoms: TbNiSb, YPdSb, TaCoSb, TbAuPb

---

### Gd2Au2Sn
Space group P4/mbm (No. 127), 10 atoms in the conventional cell
Cell: a = 7.763 Å, c = 3.862 Å
Gd ×4 at 0.6716 0.1716 0.5000; neighbours 6 Au at 2.94–3.04 Å, 4 Sn at 3.46 Å, 7 Gd at 3.77–4.07 Å
Sn ×2 at 0.5000 0.5000 0.0000; neighbours 4 Au at 3.06 Å, 8 Gd at 3.46 Å
Au ×4 at 0.1270 0.6270 0.0000; neighbours 1 Au at 2.79 Å, 6 Gd at 2.94–3.04 Å, 2 Sn at 3.06 Å
Volume 116.4 Å³ per formula unit, formation energy -98 kcal/mol
Same arrangement of atoms: Gd2Pd2Cd, Ce2Au2In, Y2Ni2In, Pr2Ni2Cd